Crystal structure (calculated, from a machine-learned potential, ±0.7 kcal/mol per atom)

Mo2WSe2S4
Space group P3m1 (No. 156), 9 atoms in the conventional cell
Cell: a = 3.187 Å, c = 27.908 Å
Mo ×1 at 0.6667 0.3333 0.8797; neighbours 6 S at 2.41 Å
Mo ×1 at 0.0000 0.0000 0.6533; neighbours 6 Se at 2.50 Å
W ×1 at 0.6667 0.3333 0.4261; neighbours 6 S at 2.41 Å
Se ×1 at 0.6667 0.3333 0.5925; neighbours 3 Mo at 2.50 Å
Se ×1 at 0.6667 0.3333 0.7140; neighbours 3 Mo at 2.50 Å
S ×1 at 0.0000 0.0000 0.9352; neighbours 3 Mo at 2.41 Å
S ×1 at 0.0000 0.0000 0.4819; neighbours 3 W at 2.41 Å
S ×1 at 0.0000 0.0000 0.8241; neighbours 3 Mo at 2.41 Å
S ×1 at 0.0000 0.0000 0.3703; neighbours 3 W at 2.41 Å
Volume 245.5 Å³ per formula unit, formation energy -174 kcal/mol

---

Crystal structures

### TlBaSrCu2NdO7
Space group Pm (No. 6), 13 atoms in the conventional cell
Cell: a = 3.868 Å, b = 3.842 Å, c = 12.243 Å, β = 90.18 °
Ba ×1 at 0.4860 0.5000 0.2037; neighbours 9 O at 2.65–2.92 Å
Sr ×1 at 0.4862 0.5000 0.7907; neighbours 9 O at 2.46–2.87 Å
Nd ×1 at 0.4878 0.5000 0.5043; neighbours 8 O at 2.44 Å
Tl ×1 at 0.9209 0.0000 0.9933; neighbours 4 O at 2.07–2.32 Å
Cu ×1 at 0.9869 0.0000 0.3671; neighbours 4 O at 1.93 Å
Cu ×1 at 0.9894 0.0000 0.6435; neighbours 5 O at 1.93–2.25 Å
O ×1 at 0.9860 0.5000 0.3820; neighbours 2 Cu at 1.93 Å, 2 Nd at 2.44 Å, 2 Ba at 2.91 Å
O ×1 at 0.4870 0.0000 0.3814; neighbours 2 Cu at 1.94 Å, 2 Nd at 2.44 Å, 2 Ba at 2.90 Å
O ×1 at 0.9883 0.5000 0.6272; neighbours 2 Cu at 1.93 Å, 2 Nd at 2.45 Å, 2 Sr at 2.77–2.79 Å
O ×1 at 0.4897 0.0000 0.6282; neighbours 2 Cu at 1.94 Å, 2 Nd at 2.45 Å, 2 Sr at 2.77 Å
O ×1 at 0.9999 0.0000 0.1619; neighbours 1 Tl at 2.09 Å, 4 Ba at 2.74–2.81 Å
O ×1 at 0.0243 0.0000 0.8272; neighbours 1 Tl at 2.07 Å, 1 Cu at 2.25 Å, 4 Sr at 2.66–2.87 Å
O ×1 at 0.5866 0.5000 0.9894; neighbours 2 Tl at 2.32 Å, 1 Sr at 2.46 Å, 1 Ba at 2.65 Å
Volume 182.0 Å³ per formula unit, formation energy -641 kcal/mol

### LiVP2O7
Space group Cc (No. 9), 44 atoms in the conventional cell
Cell: a = 6.406 Å, b = 8.208 Å, c = 8.933 Å, β = 102.78 °
Li ×4 at 0.9823 0.6986 0.5088; neighbours 5 O at 2.03–2.18 Å
V ×4 at 0.0040 0.6762 0.9973; neighbours 6 O at 1.94–2.20 Å
P ×4 at 0.2852 0.5016 0.2965; neighbours 4 O at 1.51–1.55 Å
P ×4 at 0.7215 0.4928 0.2010; neighbours 4 O at 1.52–1.58 Å
O ×4 at 0.3112 0.6557 0.3913; neighbours 1 P at 1.51 Å, 1 V at 1.95 Å
O ×4 at 0.2495 0.3539 0.3910; neighbours 1 P at 1.52 Å, 1 V at 2.02 Å, 1 Li at 2.06 Å
O ×4 at 0.1160 0.5103 0.1476; neighbours 1 P at 1.52 Å, 1 V at 1.94 Å, 1 Li at 2.18 Å
O ×4 at 0.9934 0.9721 0.2389; neighbours 2 P at 1.55–1.58 Å
O ×4 at 0.8723 0.5038 0.3580; neighbours 1 P at 1.52 Å, 1 V at 1.99 Å, 1 Li at 2.11 Å
O ×4 at 0.7348 0.3362 0.1135; neighbours 1 P at 1.52 Å, 1 Li at 2.03 Å, 1 V at 2.08 Å
O ×4 at 0.7296 0.6451 0.1060; neighbours 1 P at 1.52 Å, 1 Li at 2.07 Å, 1 V at 2.20 Å
Volume 114.5 Å³ per formula unit, formation energy -654 kcal/mol

### SiO2
Space group Ia-3 (No. 206), 48 atoms in the conventional cell
Cell: a = 8.410 Å
Si ×16 at 0.1411 0.6411 0.8589; neighbours 4 O at 1.59–1.62 Å
O ×24 at 0.0000 0.7500 0.9309; neighbours 2 Si at 1.62 Å
O ×8 at 0.2500 0.7500 0.7500; neighbours 2 Si at 1.59 Å
Volume 37.2 Å³ per formula unit, formation energy -219 kcal/mol